Relaxed crystal structures (calculated, ±1.2 kcal/mol per atom)

Ce2Rh3Si5
Space group Ibam (No. 72), 40 atoms in the conventional cell
Cell: a = 9.896 Å, b = 11.659 Å, c = 5.814 Å
Ce ×8 at 0.7675 0.3686 0.5000; neighbours 10 Si at 2.99–3.21 Å, 7 Rh at 3.11–3.39 Å, 4 Ce at 4.03–4.22 Å
Si ×4 at 0.0000 0.5000 0.7500; neighbours 4 Rh at 2.43 Å, 4 Ce at 3.12 Å
Si ×8 at 0.0000 0.7753 0.2500; neighbours 3 Rh at 2.41–2.62 Å, 2 Si at 2.52 Å, 4 Ce at 3.20 Å
Si ×8 at 0.3463 0.6060 0.0000; neighbours 3 Rh at 2.37–2.44 Å, 2 Si at 2.52 Å, 4 Ce at 2.99–3.16 Å
Rh ×4 at 0.0000 0.0000 0.2500; neighbours 6 Si at 2.44–2.62 Å, 2 Rh at 2.91 Å, 4 Ce at 3.39 Å
Rh ×8 at 0.1094 0.6385 0.0000; neighbours 5 Si at 2.37–2.43 Å, 5 Ce at 3.11–3.38 Å
Volume 167.7 Å³ per formula unit, formation energy -233 kcal/mol

Mo3WTe2Se4S2
Space group P3m1 (No. 156), 12 atoms in the conventional cell
Cell: a = 3.297 Å, c = 35.027 Å
Te ×1 at 0.0000 0.0000 0.7125; neighbours 3 Mo at 2.68 Å, 6 Te at 3.30 Å
Te ×1 at 0.0000 0.0000 0.6048; neighbours 3 Mo at 2.68 Å, 6 Te at 3.30 Å
Mo ×1 at 0.0000 0.0000 0.1018; neighbours 6 S at 2.43 Å
Mo ×1 at 0.3333 0.6667 0.2792; neighbours 6 Se at 2.52 Å
Mo ×1 at 0.3333 0.6667 0.6587; neighbours 6 Te at 2.68 Å, 6 Mo at 3.30 Å
W ×1 at 0.0000 0.0000 0.4632; neighbours 6 Se at 2.53 Å
Se ×1 at 0.0000 0.0000 0.3265; neighbours 3 Mo at 2.52 Å
Se ×1 at 0.3333 0.6667 0.4157; neighbours 3 W at 2.53 Å
Se ×1 at 0.3333 0.6667 0.5108; neighbours 3 W at 2.53 Å
Se ×1 at 0.0000 0.0000 0.2319; neighbours 3 Mo at 2.52 Å
S ×1 at 0.3333 0.6667 0.0585; neighbours 3 Mo at 2.43 Å
S ×1 at 0.3333 0.6667 0.1452; neighbours 3 Mo at 2.44 Å
Volume 329.7 Å³ per formula unit, formation energy -169 kcal/mol


Relaxed crystal structure (±0.03 eV per atom)

Mg2FeTaO6
Space group P2_1/m (No. 11), 20 atoms in the conventional cell
Cell: a = 5.122 Å, b = 7.494 Å, c = 5.334 Å, β = 90.21 °
Mg ×2 at 0.5020 0.7500 0.9599
Mg ×2 at 0.0119 0.7500 0.4330
Ta ×2 at 0.5000 0.0000 0.5000
Fe ×2 at 0.0000 0.0000 0.0000
O ×4 at 0.6717 0.4324 0.8133
O ×4 at 0.1823 0.5675 0.6773
O ×2 at 0.3670 0.2500 0.4362
O ×2 at 0.8763 0.7500 0.0679
Volume 102.4 Å³ per formula unit, formation energy -27.03 eV per formula unit